# Relaxed crystal structures (calculated, ±1.5 kcal/mol per atom)

Nb3In
Space group Cmmm (No. 65), 8 atoms in the conventional cell
Cell: a = 3.481 Å, b = 4.591 Å, c = 9.292 Å
Nb ×4 at 0.5000 0.0000 0.7443; neighbours 10 Nb at 2.86–3.48 Å, 4 In at 2.95–3.30 Å
Nb ×2 at 0.0000 0.0000 0.5000; neighbours 14 Nb at 2.86–3.48 Å
In ×2 at 0.5000 0.5000 0.0000; neighbours 6 In at 2.88–3.48 Å, 8 Nb at 2.95–3.30 Å
Volume 74.2 Å³ per formula unit, formation energy -3 kcal/mol

---

LaAc
Space group P-6m2 (No. 187), 2 atoms in the conventional cell
Cell: a = 3.902 Å, c = 6.213 Å
Ac ×1 at 0.6667 0.3333 0.0000; neighbours 6 La at 3.84 Å, 6 Ac at 3.90 Å
La ×1 at 0.3333 0.6667 0.5000; neighbours 6 Ac at 3.84 Å, 6 La at 3.90 Å
Volume 81.9 Å³ per formula unit, formation energy 1 kcal/mol
Same arrangement of atoms: YSc, BaCe, PmPr, MoCo

---

# Relaxed crystal structures (±5 kJ/mol per atom)

Ho2Ti2O7
Space group P2_1 (No. 4), 44 atoms in the conventional cell
Cell: a = 7.454 Å, b = 5.284 Å, c = 12.983 Å, β = 98.39 °
Ho ×2 at 0.2332 0.2715 0.9222
Ho ×2 at 0.1417 0.8580 0.5645
Ho ×2 at 0.2847 0.7484 0.1313
Ho ×2 at 0.3543 0.2808 0.3861
Ti ×2 at 0.0714 0.7836 0.3208
Ti ×2 at 0.0303 0.2683 0.1214
Ti ×2 at 0.4107 0.2943 0.6730
Ti ×2 at 0.4697 0.7676 0.8751
O ×2 at 0.0111 0.9344 0.1791
O ×2 at 0.0737 0.0632 0.4074
O ×2 at 0.1720 0.1726 0.6865
O ×2 at 0.2214 0.8477 0.8846
O ×2 at 0.1392 0.5663 0.4318
O ×2 at 0.0575 0.5438 0.0241
O ×2 at 0.1290 0.4546 0.2324
O ×2 at 0.3663 0.5949 0.6166
O ×2 at 0.4239 0.4317 0.8222
O ×2 at 0.3266 0.8776 0.3047
O ×2 at 0.2723 0.1562 0.0898
O ×2 at 0.4122 0.0869 0.5532
O ×2 at 0.5446 0.0411 0.9745
O ×2 at 0.5133 0.9550 0.7649
Volume 126.5 Å³ per formula unit, formation energy -3887 kJ/mol

Ho6Nb4Al43
Space group P6_3/mcm (No. 193), 106 atoms in the conventional cell
Cell: a = 11.033 Å, c = 17.720 Å
Ho ×12 at 0.0000 0.4708 0.0960
Nb ×2 at 0.0000 0.0000 0.0000
Nb ×6 at 0.0000 0.2726 0.2500
Al ×12 at 0.5934 0.4445 0.2500
Al ×12 at 0.0000 0.8413 0.6152
Al ×12 at 0.4944 0.2472 0.0000
Al ×6 at 0.0000 0.8518 0.2500
Al ×8 at 0.6667 0.3333 0.1250
Al ×12 at 0.0000 0.7433 0.0296
Al ×24 at 0.3957 0.2366 0.1618
Volume 934.0 Å³ per formula unit, formation energy -1842 kJ/mol

Ca3Ga3Ge3O14
Space group P1 (No. 1), 23 atoms in the conventional cell
Cell: a = 5.004 Å, b = 7.963 Å, c = 8.112 Å, α = 60.80 °, β = 89.24 °, γ = 89.58 °
Ca ×1 at 0.9755 0.5796 0.9894
Ca ×1 at 0.9753 0.9982 0.4175
Ca ×1 at 0.9994 0.4368 0.5853
Ga ×1 at 0.4902 0.2419 0.9978
Ga ×1 at 0.4583 0.0080 0.7602
Ga ×1 at 0.5071 0.7601 0.2465
Ge ×1 at 0.4542 0.3317 0.3347
Ge ×1 at 0.5346 0.6758 0.6657
Ge ×1 at 0.0184 0.9773 0.0194
O ×1 at 0.6901 0.4597 0.8277
O ×1 at 0.6872 0.8497 0.7064
O ×1 at 0.2968 0.1350 0.5261
O ×1 at 0.7029 0.7197 0.4568
O ×1 at 0.3138 0.3413 0.1322
O ×1 at 0.3228 0.5285 0.3485
O ×1 at 0.7815 0.1283 0.7773
O ×1 at 0.7817 0.7767 0.0929
O ×1 at 0.2586 0.1924 0.8515
O ×1 at 0.7881 0.0982 0.1068
O ×1 at 0.2447 0.9346 0.2135
O ×1 at 0.2292 0.8406 0.9378
O ×1 at 0.7965 0.3202 0.3385
O ×1 at 0.1931 0.6655 0.6674
Volume 282.1 Å³ per formula unit, formation energy -5393 kJ/mol

MgCrP4O12
Space group C2/c (No. 15), 72 atoms in the conventional cell
Cell: a = 12.136 Å, b = 8.231 Å, c = 9.905 Å, β = 119.79 °
Mg ×4 at 0.5000 0.4479 0.2500
Cr ×4 at 0.7500 0.2500 0.5000
P ×8 at 0.1974 0.5056 0.1911
P ×8 at 0.5091 0.2383 0.9752
O ×8 at 0.0901 0.3772 0.1615
O ×8 at 0.1330 0.6271 0.0483
O ×8 at 0.2360 0.5848 0.3407
O ×8 at 0.2998 0.4230 0.1729
O ×8 at 0.9669 0.7604 0.0923
O ×8 at 0.5340 0.3801 0.9057
Volume 214.7 Å³ per formula unit, formation energy -4428 kJ/mol

Sr3Nd4O9
Space group Cc (No. 9), 64 atoms in the conventional cell
Cell: a = 11.449 Å, b = 7.180 Å, c = 13.034 Å, β = 115.29 °
Sr ×4 at 0.5037 0.1467 0.3848
Sr ×4 at 0.9088 0.9384 0.7251
Sr ×4 at 0.9995 0.1543 0.5007
Nd ×4 at 0.7789 0.3669 0.5886
Nd ×4 at 0.7157 0.6238 0.7949
Nd ×4 at 0.7554 0.7962 0.4492
Nd ×4 at 0.5850 0.9233 0.1701
O ×4 at 0.6136 0.5430 0.9080
O ×4 at 0.2789 0.4271 0.8427
O ×4 at 0.4755 0.6564 0.0710
O ×4 at 0.7042 0.0625 0.5569
O ×4 at 0.0386 0.6585 0.8225
O ×4 at 0.7614 0.3107 0.7657
O ×4 at 0.8872 0.5284 0.9816
O ×4 at 0.7405 0.6689 0.6237
O ×4 at 0.0030 0.2648 0.6915
Volume 242.2 Å³ per formula unit, formation energy -5326 kJ/mol

ZrMo2O8
Space group Pmn2_1 (No. 31), 22 atoms in the conventional cell
Cell: a = 5.888 Å, b = 7.302 Å, c = 9.162 Å
Zr ×2 at 0.5000 0.7390 0.0002
Mo ×2 at 0.5000 0.5787 0.4021
Mo ×2 at 0.5000 0.0452 0.6762
O ×2 at 0.5000 0.8466 0.7946
O ×2 at 0.5000 0.2233 0.7938
O ×4 at 0.7555 0.5531 0.9488
O ×2 at 0.0000 0.2218 0.9987
O ×4 at 0.7550 0.0796 0.5724
O ×2 at 0.0000 0.3733 0.7124
Volume 197.0 Å³ per formula unit, formation energy -2561 kJ/mol